Crystal structure (computed, from a machine-learned potential, ±3 kJ/mol per atom)

### LiMnPO4
Space group R-3 (No. 148), 42 atoms in the conventional cell
Cell: a = 4.952 Å, c = 23.084 Å
Li ×6 at 0.0000 0.0000 0.7203; neighbours 4 O at 1.79–2.12 Å
Mn ×6 at 0.3333 0.6667 0.8201; neighbours 6 O at 2.11–2.26 Å
P ×6 at 0.6667 0.3333 0.9118; neighbours 4 O at 1.48–1.56 Å
O ×6 at 0.3333 0.6667 0.0241; neighbours 1 P at 1.48 Å, 1 Li at 1.79 Å
O ×18 at 0.9783 0.6090 0.8878; neighbours 1 P at 1.56 Å, 2 Mn at 2.11–2.26 Å, 1 Li at 2.12 Å
Volume 81.7 Å³ per formula unit, formation energy -1688 kJ/mol
Same arrangement of atoms: LiNiPO4, LiCoPO4